# Relaxed crystal structures (calculated, from a machine-learned potential, ±1.5 kcal/mol per atom)

### UH12C4N2SeO8
Space group C2 (No. 5), 112 atoms in the conventional cell
Cell: a = 21.475 Å, b = 6.770 Å, c = 8.283 Å, β = 96.47 °
U ×4 at 0.3471 0.5074 0.6687; neighbours 7 O at 1.79–2.53 Å
H ×4 at 0.1855 0.6838 0.7487; neighbours 1 C at 1.09 Å
H ×4 at 0.1819 0.3407 0.7041; neighbours 1 C at 1.09 Å
H ×4 at 0.1886 0.6493 0.9639; neighbours 1 C at 1.09 Å
H ×4 at 0.1856 0.2960 0.9182; neighbours 1 C at 1.09 Å
H ×4 at 0.1294 0.8019 0.8607; neighbours 1 C at 1.09 Å
H ×4 at 0.1238 0.1914 0.7837; neighbours 1 C at 1.09 Å
H ×4 at 0.0520 0.6070 0.9733; neighbours 1 C at 1.09 Å
H ×4 at 0.0491 0.3449 0.9400; neighbours 1 C at 1.09 Å
H ×4 at 0.1110 0.4521 0.0734; neighbours 1 C at 1.09 Å
H ×4 at 0.0999 0.5360 0.5696; neighbours 1 C at 1.09 Å
H ×4 at 0.0459 0.6592 0.6856; neighbours 1 C at 1.09 Å
H ×4 at 0.0415 0.3978 0.6582; neighbours 1 C at 1.09 Å
C ×4 at 0.1583 0.6719 0.8511; neighbours 3 H at 1.09 Å, 1 N at 1.49 Å
C ×4 at 0.1550 0.3172 0.8058; neighbours 3 H at 1.09 Å, 1 N at 1.49 Å
C ×4 at 0.0792 0.4732 0.9632; neighbours 3 H at 1.09 Å, 1 N at 1.49 Å
C ×4 at 0.0726 0.5252 0.6719; neighbours 3 H at 1.09 Å, 1 N at 1.49 Å
Se ×4 at 0.2186 0.4832 0.3569; neighbours 3 O at 1.68–1.70 Å
N ×4 at 0.1163 0.4969 0.8232; neighbours 4 C at 1.49 Å
N ×4 at 0.4810 0.4919 0.7995; neighbours 3 O at 1.22–1.27 Å
O ×4 at 0.3244 0.5681 0.8638; neighbours 1 U at 1.79 Å
O ×4 at 0.3701 0.4496 0.4735; neighbours 1 U at 1.79 Å
O ×4 at 0.2457 0.5480 0.5505; neighbours 1 Se at 1.70 Å, 1 U at 2.30 Å
O ×4 at 0.1837 0.6919 0.2834; neighbours 1 Se at 1.68 Å, 1 U at 2.28 Å
O ×4 at 0.1564 0.3429 0.3900; neighbours 1 Se at 1.69 Å, 1 U at 2.32 Å
O ×4 at 0.4543 0.6522 0.7523; neighbours 1 N at 1.27 Å, 1 U at 2.53 Å
O ×4 at 0.4469 0.3386 0.7872; neighbours 1 N at 1.27 Å, 1 U at 2.53 Å
O ×4 at 0.0361 0.9858 0.8534; neighbours 1 N at 1.22 Å
Volume 299.2 Å³ per formula unit, formation energy -494 kcal/mol

---

### U2H18C4N2Se3O17
Space group P2_12_12_1 (No. 19), 184 atoms in the conventional cell
Cell: a = 11.064 Å, b = 11.172 Å, c = 16.762 Å
U ×4 at 0.5835 0.4293 0.7013; neighbours 7 O at 1.77–2.43 Å
U ×4 at 0.1207 0.3575 0.7575; neighbours 7 O at 1.77–2.48 Å
H ×4 at 0.9224 0.1762 0.7009; neighbours 1 O at 0.97 Å
H ×4 at 0.8821 0.3050 0.6813; neighbours 1 O at 0.98 Å
H ×4 at 0.9141 0.4519 0.4035; neighbours 1 N at 1.03 Å
H ×4 at 0.8772 0.5078 0.4912; neighbours 1 N at 1.03 Å
H ×4 at 0.9996 0.3379 0.5114; neighbours 1 C at 1.09 Å
H ×4 at 0.9025 0.2529 0.4492; neighbours 1 C at 1.08 Å
H ×4 at 0.8490 0.3064 0.5432; neighbours 1 C at 1.09 Å
H ×4 at 0.6817 0.4194 0.4875; neighbours 1 C at 1.09 Å
H ×4 at 0.7199 0.3510 0.3945; neighbours 1 C at 1.09 Å
H ×4 at 0.7070 0.5086 0.4005; neighbours 1 C at 1.08 Å
H ×4 at 0.6915 0.1994 0.0389; neighbours 1 N at 1.03 Å
H ×4 at 0.6087 0.2040 0.9572; neighbours 1 N at 1.03 Å
H ×4 at 0.7509 0.9996 0.0202; neighbours 1 C at 1.09 Å
H ×4 at 0.6716 0.9974 0.9270; neighbours 1 C at 1.09 Å
H ×4 at 0.5905 0.0120 0.0186; neighbours 1 C at 1.09 Å
H ×4 at 0.8728 0.1654 0.9626; neighbours 1 C at 1.09 Å
H ×4 at 0.7975 0.3008 0.9372; neighbours 1 C at 1.09 Å
H ×4 at 0.7818 0.1732 0.8747; neighbours 1 C at 1.09 Å
C ×4 at 0.9068 0.3250 0.4924; neighbours 3 H at 1.08 Å, 1 N at 1.48 Å
C ×4 at 0.7334 0.4285 0.4326; neighbours 3 H at 1.08 Å, 1 N at 1.48 Å
C ×4 at 0.6735 0.0337 0.9871; neighbours 3 H at 1.09 Å, 1 N at 1.48 Å
C ×4 at 0.7921 0.2038 0.9358; neighbours 3 H at 1.09 Å, 1 N at 1.48 Å
Se ×4 at 0.4059 0.2594 0.8478; neighbours 4 O at 1.61–1.65 Å
Se ×4 at 0.3327 0.6060 0.7937; neighbours 4 O at 1.60–1.66 Å
Se ×4 at 0.8899 0.5541 0.6565; neighbours 4 O at 1.61–1.65 Å
N ×4 at 0.8633 0.4360 0.4536; neighbours 2 H at 1.03 Å, 2 C at 1.48 Å
N ×4 at 0.6847 0.1657 0.9822; neighbours 2 H at 1.03 Å, 2 C at 1.48 Å
O ×4 at 0.6292 0.4810 0.7966; neighbours 1 U at 1.77 Å
O ×4 at 0.5397 0.3790 0.6053; neighbours 1 U at 1.77 Å
O ×4 at 0.4511 0.2856 0.7563; neighbours 1 Se at 1.64 Å, 1 U at 2.36 Å
O ×4 at 0.4991 0.3062 0.9147; neighbours 1 Se at 1.61 Å
O ×4 at 0.3817 0.1160 0.8602; neighbours 1 Se at 1.64 Å, 1 U at 2.36 Å
O ×4 at 0.2734 0.3259 0.8571; neighbours 1 Se at 1.65 Å, 1 U at 2.40 Å
O ×4 at 0.4014 0.5853 0.8769; neighbours 1 Se at 1.60 Å
O ×4 at 0.4028 0.5443 0.7173; neighbours 1 Se at 1.65 Å, 1 U at 2.39 Å
O ×4 at 0.3072 0.7478 0.7740; neighbours 1 Se at 1.64 Å, 1 U at 2.40 Å
O ×4 at 0.1945 0.5486 0.7946; neighbours 1 Se at 1.66 Å, 1 U at 2.37 Å
O ×4 at 0.0167 0.3733 0.8376; neighbours 1 U at 1.78 Å
O ×4 at 0.2221 0.3400 0.6767; neighbours 1 U at 1.77 Å
O ×4 at 0.9536 0.2545 0.6861; neighbours 2 H at 0.97 Å, 1 U at 2.48 Å
O ×4 at 0.0232 0.4942 0.6719; neighbours 1 Se at 1.64 Å, 1 U at 2.36 Å
O ×4 at 0.8617 0.6469 0.7299; neighbours 1 Se at 1.64 Å, 1 U at 2.37 Å
O ×4 at 0.7935 0.4419 0.6603; neighbours 1 Se at 1.65 Å, 1 U at 2.43 Å
O ×4 at 0.8879 0.6179 0.5702; neighbours 1 Se at 1.61 Å
Volume 518.0 Å³ per formula unit, formation energy -1101 kcal/mol

---

### U2H12C2N6Se3O16
Space group P2 (No. 3), 82 atoms in the conventional cell
Cell: a = 9.896 Å, b = 9.641 Å, c = 10.030 Å, β = 90.27 °
U ×2 at 0.6973 0.8050 0.2084; neighbours 7 O at 1.77–2.46 Å
U ×2 at 0.7942 0.5577 0.6911; neighbours 7 O at 1.77–2.41 Å
H ×2 at 0.4904 0.3710 0.3845; neighbours 1 N at 1.01 Å
H ×2 at 0.5036 0.2161 0.2981; neighbours 1 N at 1.01 Å
H ×2 at 0.4903 0.0072 0.4138; neighbours 1 N at 1.01 Å
H ×2 at 0.8418 0.1991 0.8726; neighbours 1 N at 1.01 Å
H ×2 at 0.9134 0.3558 0.9212; neighbours 1 N at 1.01 Å
H ×2 at 0.9360 0.9936 0.9399; neighbours 1 N at 1.01 Å
H ×2 at 0.1498 0.0919 0.3647; neighbours 1 N at 1.01 Å
H ×2 at 0.0736 0.2474 0.4102; neighbours 1 N at 1.01 Å
H ×2 at 0.9374 0.8847 0.5591; neighbours 1 N at 1.01 Å
H ×2 at 0.5654 0.4789 0.0572; neighbours 1 N at 1.01 Å
H ×2 at 0.6600 0.2708 0.1260; neighbours 1 N at 1.02 Å
H ×2 at 0.6007 0.1161 0.0598; neighbours 1 N at 1.01 Å
C ×1 at 0.5000 0.1977 0.5000; neighbours 3 N at 1.32 Å
C ×1 at 0.0000 0.1828 0.0000; neighbours 3 N at 1.32 Å
C ×1 at 0.0000 0.0760 0.5000; neighbours 3 N at 1.32 Å
C ×1 at 0.5000 0.2878 0.0000; neighbours 3 N at 1.32–1.34 Å
Se ×1 at 0.0000 0.6701 0.0000; neighbours 4 O at 1.63 Å
Se ×2 at 0.8443 0.4799 0.3345; neighbours 4 O at 1.60–1.65 Å
Se ×2 at 0.3344 0.8873 0.1531; neighbours 4 O at 1.62–1.65 Å
Se ×1 at 0.5000 0.6792 0.5000; neighbours 4 O at 1.63 Å
N ×2 at 0.4955 0.2665 0.3856; neighbours 2 H at 1.01 Å, 1 C at 1.33 Å
N ×1 at 0.5000 0.0603 0.5000; neighbours 2 H at 1.01 Å, 1 C at 1.32 Å
N ×2 at 0.9081 0.2517 0.9296; neighbours 2 H at 1.01 Å, 1 C at 1.33 Å
N ×1 at 0.0000 0.0459 0.0000; neighbours 2 H at 1.01 Å, 1 C at 1.32 Å
N ×2 at 0.0899 0.1456 0.4277; neighbours 2 H at 1.01 Å, 1 C at 1.33 Å
N ×1 at 0.0000 0.9393 0.5000; neighbours 2 H at 1.01 Å, 1 C at 1.32 Å
N ×1 at 0.5000 0.4242 0.0000; neighbours 2 H at 1.01 Å, 1 C at 1.32 Å
N ×2 at 0.5840 0.2176 0.0805; neighbours 2 H at 1.01 Å, 1 C at 1.34 Å
O ×2 at 0.7757 0.9566 0.2701; neighbours 1 U at 1.77 Å
O ×2 at 0.7276 0.4069 0.7680; neighbours 1 U at 1.77 Å
O ×2 at 0.6115 0.6583 0.1441; neighbours 1 U at 1.77 Å
O ×2 at 0.5650 0.5793 0.6154; neighbours 1 Se at 1.64 Å, 1 U at 2.40 Å
O ×2 at 0.3088 0.7200 0.1632; neighbours 1 Se at 1.64 Å, 1 U at 2.37 Å
O ×2 at 0.8608 0.7069 0.6127; neighbours 1 U at 1.77 Å
O ×2 at 0.4785 0.9241 0.2285; neighbours 1 Se at 1.65 Å, 1 U at 2.46 Å
O ×2 at 0.6502 0.9274 0.0056; neighbours 1 Se at 1.65 Å, 1 U at 2.40 Å
O ×2 at 0.9334 0.5667 0.8889; neighbours 1 Se at 1.63 Å, 1 U at 2.41 Å
O ×2 at 0.8870 0.7728 0.0634; neighbours 1 Se at 1.63 Å, 1 U at 2.40 Å
O ×2 at 0.7718 0.4482 0.4786; neighbours 1 Se at 1.64 Å, 1 U at 2.39 Å
O ×2 at 0.8446 0.6490 0.3122; neighbours 1 Se at 1.65 Å, 1 U at 2.34 Å
O ×2 at 0.6160 0.7770 0.4341; neighbours 1 Se at 1.63 Å, 1 U at 2.42 Å
O ×2 at 0.7712 0.3983 0.2149; neighbours 1 Se at 1.60 Å
O ×2 at 0.0041 0.4327 0.3479; neighbours 1 Se at 1.65 Å, 1 U at 2.37 Å
O ×2 at 0.2134 0.9798 0.2144; neighbours 1 Se at 1.62 Å
Volume 478.5 Å³ per formula unit, formation energy -1028 kcal/mol

---

### Zn3H24C4N12Se5O15
Space group Pbcm (No. 57), 252 atoms in the conventional cell
Cell: a = 8.891 Å, b = 14.719 Å, c = 20.477 Å
Zn ×8 at 0.5372 0.2665 0.9018; neighbours 4 O at 1.93–1.98 Å
Zn ×4 at 0.9186 0.2500 0.0000; neighbours 4 O at 1.95–1.98 Å
H ×8 at 0.9678 0.4362 0.6506; neighbours 1 N at 1.02 Å
H ×8 at 0.7947 0.4180 0.6922; neighbours 1 N at 1.01 Å
H ×8 at 0.9948 0.5592 0.5862; neighbours 1 N at 1.01 Å
H ×8 at 0.8584 0.6408 0.5836; neighbours 1 N at 1.01 Å
H ×8 at 0.6052 0.5132 0.6796; neighbours 1 N at 1.01 Å
H ×8 at 0.6079 0.5922 0.6170; neighbours 1 N at 1.02 Å
H ×8 at 0.2199 0.2413 0.7926; neighbours 1 N at 1.01 Å
H ×8 at 0.8246 0.2444 0.8064; neighbours 1 N at 1.02 Å
H ×8 at 0.9937 0.2467 0.8496; neighbours 1 N at 1.02 Å
H ×8 at 0.1954 0.4101 0.7936; neighbours 1 N at 1.01 Å
H ×8 at 0.2731 0.5295 0.6531; neighbours 1 N at 1.02 Å
H ×8 at 0.3475 0.6258 0.6925; neighbours 1 N at 1.02 Å
C ×8 at 0.8049 0.5286 0.6360; neighbours 3 N at 1.32–1.34 Å
C ×4 at 0.0129 0.2383 0.7500; neighbours 3 N at 1.33 Å
C ×4 at 0.2853 0.5195 0.7500; neighbours 3 N at 1.32 Å
Se ×8 at 0.2127 0.3482 0.9322; neighbours 3 O at 1.67–1.71 Å
Se ×8 at 0.6646 0.0966 0.9854; neighbours 3 O at 1.68–1.70 Å
Se ×4 at 0.5313 0.3057 0.7500; neighbours 3 O at 1.66–1.72 Å
N ×8 at 0.8647 0.4578 0.6657; neighbours 2 H at 1.01 Å, 1 C at 1.32 Å
N ×8 at 0.8845 0.5747 0.5914; neighbours 2 H at 1.01 Å, 1 C at 1.34 Å
N ×8 at 0.6655 0.5554 0.6507; neighbours 2 H at 1.01 Å, 1 C at 1.34 Å
N ×4 at 0.1631 0.2341 0.7500; neighbours 2 H at 1.01 Å, 1 C at 1.34 Å
N ×8 at 0.9388 0.2398 0.8062; neighbours 2 H at 1.02 Å, 1 C at 1.33 Å
N ×4 at 0.2225 0.4380 0.7500; neighbours 2 H at 1.01 Å, 1 C at 1.32 Å
N ×8 at 0.3192 0.5588 0.6933; neighbours 2 H at 1.02 Å, 1 C at 1.33 Å
O ×8 at 0.5202 0.1503 0.9470; neighbours 1 Se at 1.70 Å, 1 Zn at 1.95 Å
O ×8 at 0.6179 0.2485 0.8127; neighbours 1 Se at 1.72 Å, 1 Zn at 1.98 Å
O ×8 at 0.3273 0.2929 0.8785; neighbours 1 Se at 1.71 Å, 1 Zn at 1.97 Å
O ×8 at 0.6553 0.3640 0.9378; neighbours 1 Se at 1.68 Å, 1 Zn at 1.93 Å
O ×8 at 0.8164 0.1512 0.9549; neighbours 1 Se at 1.69 Å, 1 Zn at 1.95 Å
O ×8 at 0.0645 0.2746 0.9292; neighbours 1 Se at 1.71 Å, 1 Zn at 1.98 Å
O ×8 at 0.1526 0.4355 0.8875; neighbours 1 Se at 1.67 Å
O ×4 at 0.6190 0.4051 0.7500; neighbours 1 Se at 1.66 Å
Volume 670.0 Å³ per formula unit, formation energy -945 kcal/mol

---

### C4H15NO12Si5
Space group P2_1 (No. 4), 74 atoms in the conventional cell
Cell: a = 8.592 Å, b = 9.195 Å, c = 8.886 Å, β = 94.03 °
Si ×2 at 0.4564 0.7540 0.2294; neighbours 4 O at 1.58–1.63 Å
Si ×2 at 0.7121 0.5177 0.2514; neighbours 4 O at 1.60 Å
Si ×2 at 0.2678 0.4881 0.7451; neighbours 4 O at 1.59–1.63 Å
Si ×2 at 0.2699 0.7467 0.5281; neighbours 4 O at 1.60–1.62 Å
Si ×2 at 0.9718 0.7426 0.3208; neighbours 4 O at 1.59–1.63 Å
H ×2 at 0.1670 0.3668 0.4181; neighbours 1 C at 1.09 Å
H ×2 at 0.2688 0.4764 0.2922; neighbours 1 C at 1.09 Å
H ×2 at 0.3742 0.3510 0.4131; neighbours 1 C at 1.09 Å
H ×2 at 0.0725 0.2025 0.0544; neighbours 1 C at 1.09 Å
H ×2 at 0.0927 0.3935 0.0909; neighbours 1 C at 1.09 Å
H ×2 at 0.9979 0.2792 0.2183; neighbours 1 C at 1.09 Å
H ×2 at 0.3516 0.0923 0.3593; neighbours 1 C at 1.09 Å
H ×2 at 0.1454 0.1054 0.3715; neighbours 1 C at 1.09 Å
H ×2 at 0.2222 0.0323 0.2057; neighbours 1 C at 1.09 Å
H ×2 at 0.3520 0.1818 0.0412; neighbours 1 C at 1.09 Å
H ×2 at 0.4804 0.2497 0.1916; neighbours 1 C at 1.09 Å
H ×2 at 0.3691 0.3737 0.0734; neighbours 1 C at 1.09 Å
H ×2 at 0.7224 0.4008 0.0242; neighbours 1 O at 0.99 Å
H ×2 at 0.7165 0.1423 0.0399; neighbours 1 O at 0.99 Å
H ×2 at 0.1630 0.7340 0.1458; neighbours 1 O at 1.00 Å
C ×2 at 0.2649 0.3712 0.3474; neighbours 3 H at 1.09 Å, 1 N at 1.49 Å
C ×2 at 0.0899 0.2855 0.1407; neighbours 3 H at 1.09 Å, 1 N at 1.49 Å
C ×2 at 0.2399 0.1109 0.2967; neighbours 3 H at 1.09 Å, 1 N at 1.49 Å
C ×2 at 0.3709 0.2667 0.1254; neighbours 3 H at 1.09 Å, 1 N at 1.49 Å
N ×2 at 0.2416 0.2585 0.2281; neighbours 4 C at 1.49 Å
O ×2 at 0.3328 0.7654 0.0899; neighbours 1 Si at 1.58 Å
O ×2 at 0.3752 0.7724 0.3892; neighbours 2 Si at 1.60–1.63 Å
O ×2 at 0.7691 0.4807 0.0875; neighbours 1 H at 0.99 Å, 1 Si at 1.60 Å
O ×2 at 0.2249 0.5725 0.8933; neighbours 1 H at 0.99 Å, 1 Si at 1.59 Å
O ×2 at 0.6926 0.3731 0.3506; neighbours 2 Si at 1.60 Å
O ×2 at 0.3150 0.5941 0.6091; neighbours 2 Si at 1.61 Å
O ×2 at 0.0602 0.6989 0.1763; neighbours 1 H at 1.00 Å, 1 Si at 1.59 Å
O ×2 at 0.8393 0.6209 0.3414; neighbours 2 Si at 1.62 Å
O ×2 at 0.1117 0.4001 0.6880; neighbours 2 Si at 1.62 Å
O ×2 at 0.5443 0.5971 0.2388; neighbours 2 Si at 1.61 Å
O ×2 at 0.4115 0.3787 0.7753; neighbours 2 Si at 1.60–1.62 Å
O ×2 at 0.0863 0.7466 0.4744; neighbours 2 Si at 1.62 Å
Volume 350.1 Å³ per formula unit, formation energy -1299 kcal/mol

---

### C12H36N6O7Si2
Space group P-1 (No. 2), 126 atoms in the conventional cell
Cell: a = 9.178 Å, b = 9.613 Å, c = 12.812 Å, α = 78.76 °, β = 88.05 °, γ = 86.74 °
Si: neighbours 4 O at 1.60–1.64 Å
H: neighbours 1 C at 1.08 Å
C: neighbours 3 H at 1.08 Å, 1 N at 1.45 Å
N: neighbours 2 C at 1.45 Å, 1 O at 1.46 Å
O: neighbours 1 to 2 Si at 1.60–1.64 Å, 0 to 1 N at 1.46 Å
Volume 553.3 Å³ per formula unit, formation energy -488 kcal/mol

---

### C6H12N4O8Si
Space group P-1 (No. 2), 62 atoms in the conventional cell
Cell: a = 7.050 Å, b = 7.358 Å, c = 12.219 Å, α = 83.33 °, β = 87.00 °, γ = 79.68 °
Si ×2 at 0.2122 0.7403 0.8428; neighbours 4 C at 1.86–1.90 Å
H ×2 at 0.9319 0.7916 0.9770; neighbours 1 C at 1.09 Å
H ×2 at 0.8559 0.7282 0.8523; neighbours 1 C at 1.09 Å
H ×2 at 0.1805 0.6242 0.6614; neighbours 1 C at 1.09 Å
H ×2 at 0.1138 0.8676 0.6476; neighbours 1 C at 1.09 Å
H ×2 at 0.5020 0.8752 0.8578; neighbours 1 C at 1.09 Å
H ×2 at 0.2968 0.0527 0.8463; neighbours 1 C at 1.09 Å
H ×2 at 0.3435 0.9129 0.9736; neighbours 1 C at 1.09 Å
H ×2 at 0.2365 0.3995 0.8687; neighbours 1 C at 1.09 Å
H ×2 at 0.3029 0.4818 0.9894; neighbours 1 C at 1.09 Å
H ×2 at 0.4645 0.4645 0.8741; neighbours 1 C at 1.09 Å
H ×2 at 0.6973 0.2795 0.6544; neighbours 1 N at 1.03 Å
H ×2 at 0.7051 0.8311 0.5784; neighbours 1 N at 1.02 Å
C ×2 at 0.4524 0.7386 0.5447; neighbours 2 O at 1.20–1.32 Å, 1 N at 1.39 Å
C ×2 at 0.8003 0.0516 0.7614; neighbours 2 O at 1.21–1.31 Å, 1 N at 1.39 Å
C ×2 at 0.2139 0.7514 0.6872; neighbours 2 H at 1.09 Å, 1 O at 1.46 Å, 1 Si at 1.89 Å
C ×2 at 0.9498 0.8067 0.8876; neighbours 2 H at 1.09 Å, 1 O at 1.47 Å, 1 Si at 1.90 Å
C ×2 at 0.3126 0.4986 0.8996; neighbours 3 H at 1.09 Å, 1 Si at 1.86 Å
C ×2 at 0.3510 0.9123 0.8841; neighbours 3 H at 1.09 Å, 1 Si at 1.86 Å
N ×2 at 0.7451 0.2423 0.7331; neighbours 1 H at 1.03 Å, 1 N at 1.37 Å, 1 C at 1.39 Å
N ×2 at 0.6314 0.7897 0.5189; neighbours 1 H at 1.02 Å, 1 N at 1.37 Å, 1 C at 1.39 Å
N ×2 at 0.7362 0.7606 0.4231; neighbours 2 O at 1.21 Å, 1 N at 1.37 Å
N ×2 at 0.8284 0.3790 0.7690; neighbours 2 O at 1.22 Å, 1 N at 1.37 Å
O ×2 at 0.8849 0.0057 0.8560; neighbours 2 C at 1.31–1.47 Å
O ×2 at 0.4084 0.7728 0.6477; neighbours 2 C at 1.32–1.46 Å
O ×2 at 0.7617 0.9467 0.6999; neighbours 1 C at 1.21 Å
O ×2 at 0.3533 0.6786 0.4852; neighbours 1 C at 1.20 Å
O ×2 at 0.6637 0.7043 0.3485; neighbours 1 N at 1.21 Å
O ×2 at 0.8980 0.7995 0.4213; neighbours 1 N at 1.22 Å
O ×2 at 0.8994 0.3542 0.8593; neighbours 1 N at 1.22 Å
O ×2 at 0.8160 0.5215 0.7057; neighbours 1 N at 1.22 Å
Volume 309.5 Å³ per formula unit, formation energy -253 kcal/mol

---

### SmH13C8N6O13
Space group P2_1/c (No. 14), 164 atoms in the conventional cell
Cell: a = 16.284 Å, b = 6.602 Å, c = 14.465 Å, β = 101.99 °
Sm ×4 at 0.3201 0.3586 0.2112; neighbours 8 O at 2.34–2.59 Å, 1 N at 2.66 Å
H ×4 at 0.7678 0.6900 0.6264; neighbours 1 O at 0.98 Å
H ×4 at 0.7174 0.4079 0.2699; neighbours 1 O at 0.97 Å
H ×4 at 0.7786 0.4968 0.0805; neighbours 1 O at 0.97 Å
H ×4 at 0.7450 0.0404 0.1173; neighbours 1 O at 0.97 Å
H ×4 at 0.8471 0.6316 0.0461; neighbours 1 O at 0.98 Å
H ×4 at 0.6747 0.4643 0.1691; neighbours 1 O at 0.97 Å
H ×4 at 0.8224 0.1463 0.2637; neighbours 1 O at 0.98 Å
H ×4 at 0.8129 0.1928 0.3653; neighbours 1 O at 0.97 Å
H ×4 at 0.1073 0.1299 0.2962; neighbours 1 N at 1.03 Å
H ×4 at 0.9864 0.2438 0.4806; neighbours 1 O at 1.02 Å
H ×4 at 0.5228 0.2516 0.0771; neighbours 1 N at 1.02 Å
H ×4 at 0.6518 0.6347 0.4675; neighbours 1 O at 0.97 Å
H ×4 at 0.2655 0.0402 0.0508; neighbours 1 O at 0.97 Å
C ×4 at 0.9488 0.1591 0.1278; neighbours 1 N at 1.36 Å, 2 C at 1.39–1.47 Å
C ×4 at 0.6493 0.1316 0.4835; neighbours 2 O at 1.25 Å, 1 C at 1.49 Å
C ×4 at 0.5247 0.2101 0.2577; neighbours 2 O at 1.25–1.26 Å, 1 C at 1.49 Å
C ×4 at 0.8924 0.1665 0.0338; neighbours 2 O at 1.22–1.31 Å, 1 C at 1.47 Å
C ×4 at 0.1034 0.2365 0.1059; neighbours 2 O at 1.24–1.26 Å, 1 C at 1.49 Å
C ×4 at 0.0353 0.1747 0.1550; neighbours 1 N at 1.34 Å, 2 C at 1.39–1.49 Å
C ×4 at 0.5614 0.2001 0.4454; neighbours 1 N at 1.35 Å, 2 C at 1.39–1.49 Å
C ×4 at 0.5110 0.2254 0.3564; neighbours 1 N at 1.35 Å, 2 C at 1.39–1.49 Å
N ×4 at 0.9804 0.1101 0.2792; neighbours 2 N at 1.31–1.33 Å
N ×4 at 0.9177 0.1211 0.2064; neighbours 1 N at 1.31 Å, 1 C at 1.36 Å
N ×4 at 0.5662 0.7952 0.0417; neighbours 2 N at 1.31–1.33 Å
N ×4 at 0.0507 0.1400 0.2482; neighbours 1 H at 1.03 Å, 1 N at 1.33 Å, 1 C at 1.34 Å
N ×4 at 0.5105 0.2532 0.0047; neighbours 1 H at 1.02 Å, 1 N at 1.33 Å, 1 C at 1.35 Å
N ×4 at 0.5659 0.7838 0.1318; neighbours 1 N at 1.31 Å, 1 C at 1.35 Å, 1 Sm at 2.66 Å
O ×4 at 0.1756 0.2441 0.1553; neighbours 1 C at 1.24 Å, 1 Sm at 2.44 Å
O ×4 at 0.8186 0.1199 0.0224; neighbours 1 C at 1.22 Å
O ×4 at 0.6784 0.3317 0.0686; neighbours 1 C at 1.25 Å
O ×4 at 0.7337 0.5841 0.6475; neighbours 2 H at 0.97 Å, 1 Sm at 2.41 Å
O ×4 at 0.5930 0.1475 0.2427; neighbours 1 C at 1.25 Å, 1 Sm at 2.39 Å
O ×4 at 0.0814 0.2793 0.0195; neighbours 1 C at 1.26 Å
O ×4 at 0.5361 0.7660 0.3065; neighbours 1 C at 1.26 Å, 1 Sm at 2.48 Å
O ×4 at 0.9242 0.2762 0.4616; neighbours 1 H at 1.02 Å, 1 C at 1.31 Å
O ×4 at 0.8207 0.6019 0.0995; neighbours 2 H at 0.97 Å
O ×4 at 0.6867 0.0392 0.4292; neighbours 1 C at 1.25 Å, 1 Sm at 2.34 Å
O ×4 at 0.7805 0.1655 0.3026; neighbours 2 H at 0.97 Å, 1 Sm at 2.59 Å
O ×4 at 0.6900 0.5202 0.2326; neighbours 2 H at 0.97 Å, 1 Sm at 2.39 Å
O ×4 at 0.6827 0.6050 0.4184; neighbours 2 H at 0.97 Å, 1 Sm at 2.51 Å
Volume 380.3 Å³ per formula unit, formation energy -863 kcal/mol